Relaxed crystal structure (calculated, ±0.03 eV per atom)

### KBC4F12
Space group P2_12_12_1 (No. 19), 72 atoms in the conventional cell
Cell: a = 9.151 Å, b = 9.682 Å, c = 10.099 Å
K ×4 at 0.5286 0.5268 0.4951
B ×4 at 0.9882 0.5113 0.4819
C ×4 at 0.9608 0.5877 0.6231
C ×4 at 0.9081 0.3611 0.4811
C ×4 at 0.1620 0.4925 0.4540
C ×4 at 0.9175 0.6052 0.3643
F ×4 at 0.8199 0.6245 0.6421
F ×4 at 0.0392 0.7052 0.6379
F ×4 at 0.9964 0.5079 0.7287
F ×4 at 0.7728 0.3644 0.5369
F ×4 at 0.9820 0.2624 0.5490
F ×4 at 0.8883 0.3102 0.3587
F ×4 at 0.2380 0.4448 0.5600
F ×4 at 0.2302 0.6124 0.4210
F ×4 at 0.1916 0.4045 0.3546
F ×4 at 0.9662 0.5704 0.2423
F ×4 at 0.9456 0.7419 0.3764
F ×4 at 0.7700 0.5959 0.3569
Volume 223.7 Å³ per formula unit, formation energy -32.47 eV per formula unit